Relaxed crystal structures (computed, machine-learned potential, ±5 kJ/mol per atom)

### H19P2N5S6O2
Space group P2_1/c (No. 14), 136 atoms in the conventional cell
Cell: a = 8.227 Å, b = 11.955 Å, c = 17.624 Å, β = 104.93 °
P ×4 at 0.8681 0.2388 0.5193; neighbours 3 S at 1.97–2.09 Å, 1 P at 2.21 Å
P ×4 at 0.0649 0.6414 0.5629; neighbours 1 H at 1.41 Å, 1 S at 2.15 Å, 1 P at 2.21 Å
H ×4 at 0.2519 0.1968 0.1940; neighbours 1 S at 1.34 Å
H ×4 at 0.4788 0.2436 0.5294; neighbours 1 O at 0.97 Å
H ×4 at 0.4805 0.4472 0.5592; neighbours 1 N at 1.02 Å
H ×4 at 0.2052 0.9369 0.7093; neighbours 1 N at 1.04 Å
H ×4 at 0.2120 0.4161 0.9336; neighbours 1 N at 1.01 Å
H ×4 at 0.3020 0.8931 0.6403; neighbours 1 N at 1.03 Å
H ×4 at 0.2097 0.7860 0.8485; neighbours 1 S at 1.35 Å
H ×4 at 0.5695 0.1648 0.6946; neighbours 1 N at 1.04 Å
H ×4 at 0.7735 0.0921 0.9200; neighbours 1 P at 1.41 Å
H ×4 at 0.1941 0.2148 0.5599; neighbours 1 S at 1.36 Å
H ×4 at 0.0733 0.4746 0.8117; neighbours 1 O at 1.00 Å
H ×4 at 0.3515 0.4721 0.8942; neighbours 1 N at 1.01 Å
H ×4 at 0.5239 0.1893 0.8172; neighbours 1 S at 1.36 Å
H ×4 at 0.5864 0.4089 0.7676; neighbours 1 N at 1.03 Å
H ×4 at 0.2029 0.4527 0.7231; neighbours 1 S at 1.34 Å
H ×4 at 0.4216 0.1329 0.9007; neighbours 1 S at 1.35 Å
H ×4 at 0.2757 0.3475 0.8662; neighbours 1 N at 1.02 Å
H ×4 at 0.2921 0.0754 0.0046; neighbours 1 N at 1.02 Å
H ×4 at 0.9788 0.5692 0.7548; neighbours 1 O at 0.96 Å
S ×4 at 0.8578 0.3545 0.6066; neighbours 1 H at 1.35 Å, 1 P at 2.09 Å
S ×4 at 0.0801 0.7280 0.6712; neighbours 1 N at 1.66 Å, 1 P at 2.15 Å
S ×4 at 0.3787 0.1391 0.8215; neighbours 2 H at 1.35 Å
S ×4 at 0.0760 0.1344 0.5561; neighbours 1 H at 1.36 Å, 1 P at 2.08 Å
S ×4 at 0.6689 0.1424 0.4857; neighbours 1 P at 1.97 Å
S ×4 at 0.3085 0.4063 0.6855; neighbours 2 H at 1.34 Å
N ×4 at 0.2981 0.8853 0.6980; neighbours 3 H at 1.03 Å, 1 N at 1.47 Å
N ×4 at 0.7267 0.2681 0.7821; neighbours 1 N at 1.47 Å, 1 S at 1.66 Å
N ×4 at 0.2456 0.4248 0.8824; neighbours 3 H at 1.01 Å
N ×4 at 0.4130 0.3968 0.5159; neighbours 2 H at 1.02 Å, 1 O at 1.44 Å
N ×4 at 0.4963 0.1019 0.6615; neighbours 1 H at 1.04 Å
O ×4 at 0.0268 0.9911 0.7325; neighbours 2 H at 0.96–1.00 Å
O ×4 at 0.4078 0.2903 0.5528; neighbours 1 H at 0.97 Å, 1 N at 1.44 Å
Volume 418.7 Å³ per formula unit, formation energy -347 kJ/mol

### H8PN3SO
Space group P1 (No. 1), 28 atoms in the conventional cell
Cell: a = 6.122 Å, b = 6.631 Å, c = 9.150 Å, α = 89.66 °, β = 89.89 °, γ = 89.66 °
P ×1 at 0.7991 0.5716 0.6484; neighbours 2 H at 1.39 Å, 1 N at 1.56 Å, 1 O at 1.59 Å
P ×1 at 0.2991 0.4300 0.3523; neighbours 2 H at 1.39 Å, 1 N at 1.56 Å, 1 O at 1.59 Å
H ×1 at 0.7786 0.6958 0.8671; neighbours 1 O at 0.98 Å
H ×1 at 0.2825 0.3040 0.1339; neighbours 1 O at 0.98 Å
H ×1 at 0.8805 0.2655 0.7177; neighbours 1 N at 1.01 Å
H ×1 at 0.3755 0.7363 0.2828; neighbours 1 N at 1.01 Å
H ×1 at 0.3669 0.3157 0.4716; neighbours 1 P at 1.39 Å
H ×1 at 0.8664 0.6867 0.5296; neighbours 1 P at 1.39 Å
H ×1 at 0.4510 0.2213 0.8542; neighbours 1 S at 1.34 Å
H ×1 at 0.9492 0.7739 0.1458; neighbours 1 S at 1.34 Å
H ×1 at 0.5824 0.5232 0.6190; neighbours 1 P at 1.39 Å
H ×1 at 0.0811 0.4778 0.3807; neighbours 1 P at 1.39 Å
H ×1 at 0.3766 0.8341 0.0082
H ×1 at 0.8802 0.1638 0.9918
H ×1 at 0.3254 0.9315 0.0303
H ×1 at 0.8347 0.0660 0.9666
H ×1 at 0.2003 0.3990 0.8055; neighbours 1 S at 1.37 Å
H ×1 at 0.6973 0.6004 0.1949; neighbours 1 S at 1.37 Å
S ×1 at 0.8708 0.5977 0.0994; neighbours 2 H at 1.34–1.37 Å
S ×1 at 0.3741 0.3992 0.9003; neighbours 2 H at 1.34–1.37 Å
N ×1 at 0.7603 0.1460 0.3772; neighbours 1 N at 1.10 Å
N ×1 at 0.2566 0.8567 0.6238; neighbours 1 N at 1.10 Å
N ×1 at 0.8712 0.0176 0.3599; neighbours 1 N at 1.10 Å
N ×1 at 0.3695 0.9834 0.6369; neighbours 1 N at 1.10 Å
N ×1 at 0.9559 0.3887 0.6757; neighbours 1 H at 1.01 Å, 1 P at 1.56 Å
N ×1 at 0.4529 0.6134 0.3248; neighbours 1 H at 1.01 Å, 1 P at 1.56 Å
O ×1 at 0.7866 0.7465 0.7667; neighbours 1 H at 0.98 Å, 1 P at 1.59 Å
O ×1 at 0.2913 0.2542 0.2346; neighbours 1 H at 0.98 Å, 1 P at 1.59 Å
Volume 185.7 Å³ per formula unit, formation energy -362 kJ/mol

### H10P2N2S4O
Space group P2_1/c (No. 14), 76 atoms in the conventional cell
Cell: a = 8.662 Å, b = 14.171 Å, c = 8.033 Å, β = 90.08 °
P ×4 at 0.1315 0.4325 0.5764; neighbours 2 S at 1.98–2.00 Å, 2 P at 2.27 Å
P ×4 at 0.1322 0.5663 0.4200; neighbours 2 S at 1.98 Å, 2 P at 2.27 Å
H ×4 at 0.5858 0.0884 0.6873; neighbours 1 O at 0.97 Å
H ×4 at 0.5911 0.9105 0.3127; neighbours 1 O at 0.97 Å
H ×4 at 0.6009 0.3408 0.7584; neighbours 1 N at 1.03 Å
H ×4 at 0.5913 0.6584 0.2475; neighbours 1 N at 1.02 Å
H ×4 at 0.5024 0.2379 0.7674; neighbours 1 N at 1.03 Å
H ×4 at 0.5003 0.3170 0.9283; neighbours 1 N at 1.03 Å
H ×4 at 0.0661 0.3746 0.0032; neighbours 1 N at 1.03 Å
H ×4 at 0.0622 0.7070 0.9368; neighbours 1 N at 1.03 Å
H ×4 at 0.9261 0.4047 0.1345; neighbours 1 N at 1.03 Å
H ×4 at 0.0686 0.3349 0.2003; neighbours 1 N at 1.03 Å
S ×4 at 0.2152 0.3225 0.4554; neighbours 1 P at 1.98 Å
S ×4 at 0.2165 0.6747 0.5459; neighbours 1 P at 1.98 Å
S ×4 at 0.2162 0.4605 0.8022; neighbours 1 P at 2.00 Å
S ×4 at 0.2106 0.5381 0.1942; neighbours 1 P at 1.98 Å
N ×4 at 0.5032 0.3081 0.8016; neighbours 4 H at 1.02 Å
N ×4 at 0.9997 0.3512 0.1004; neighbours 4 H at 1.03 Å
O ×4 at 0.4981 0.1260 0.6519; neighbours 2 H at 0.97 Å
Volume 246.5 Å³ per formula unit, formation energy -896 kJ/mol

### H4PNSO2
Space group P-1 (No. 2), 108 atoms in the conventional cell
Cell: a = 8.054 Å, b = 12.403 Å, c = 12.581 Å, α = 89.92 °, β = 86.93 °, γ = 89.99 °
P ×2 at 0.6584 0.3849 0.8623; neighbours 3 O at 1.50–1.61 Å, 1 S at 1.93 Å
P ×2 at 0.8418 0.8853 0.6382; neighbours 3 O at 1.50–1.61 Å, 1 S at 1.93 Å
P ×2 at 0.3519 0.6291 0.3708; neighbours 3 O at 1.49–1.61 Å, 1 S at 1.95 Å
P ×2 at 0.1477 0.1286 0.1288; neighbours 3 O at 1.49–1.61 Å, 1 S at 1.95 Å
P ×2 at 0.4278 0.5264 0.7493; neighbours 3 O at 1.48–1.61 Å, 1 S at 1.96 Å
P ×2 at 0.0729 0.0266 0.7506; neighbours 3 O at 1.48–1.61 Å, 1 S at 1.96 Å
H ×2 at 0.5651 0.9324 0.2374; neighbours 1 N at 1.04 Å
H ×2 at 0.9345 0.4324 0.2625; neighbours 1 N at 1.04 Å
H ×2 at 0.9391 0.6656 0.6902; neighbours 1 N at 1.03 Å
H ×2 at 0.5602 0.1656 0.8109; neighbours 1 N at 1.03 Å
H ×2 at 0.8766 0.5888 0.7944; neighbours 1 N at 1.02 Å
H ×2 at 0.6238 0.0903 0.7061; neighbours 1 N at 1.02 Å
H ×2 at 0.1033 0.4642 0.3280; neighbours 1 N at 1.03 Å
H ×2 at 0.3962 0.9642 0.1719; neighbours 1 N at 1.03 Å
H ×2 at 0.1571 0.8012 0.5807; neighbours 1 N at 1.03 Å
H ×2 at 0.3423 0.3013 0.9200; neighbours 1 N at 1.03 Å
H ×2 at 0.8429 0.2225 0.0810; neighbours 1 N at 1.03 Å
H ×2 at 0.6557 0.7227 0.4206; neighbours 1 N at 1.03 Å
H ×2 at 0.8493 0.7297 0.3644; neighbours 1 N at 1.03 Å
H ×2 at 0.6493 0.2307 0.1372; neighbours 1 N at 1.03 Å
H ×2 at 0.1590 0.2675 0.8715; neighbours 1 N at 1.03 Å
H ×2 at 0.3410 0.7670 0.6284; neighbours 1 N at 1.03 Å
H ×2 at 0.7956 0.6029 0.1078; neighbours 1 N at 1.02 Å
H ×2 at 0.7045 0.1032 0.3919; neighbours 1 N at 1.02 Å
H ×2 at 0.2203 0.3851 0.5770; neighbours 1 N at 1.02 Å
H ×2 at 0.2821 0.8849 0.9198; neighbours 1 N at 1.02 Å
H ×2 at 0.3348 0.8109 0.5047; neighbours 1 N at 1.03 Å
H ×2 at 0.1640 0.3108 0.9954; neighbours 1 N at 1.03 Å
H ×2 at 0.6743 0.2229 0.0054; neighbours 1 N at 1.03 Å
H ×2 at 0.8242 0.7234 0.4963; neighbours 1 N at 1.03 Å
S ×2 at 0.8281 0.4414 0.9497; neighbours 1 P at 1.93 Å
S ×2 at 0.6720 0.9418 0.5506; neighbours 1 P at 1.93 Å
S ×2 at 0.1888 0.5723 0.4766; neighbours 1 P at 1.95 Å
S ×2 at 0.3108 0.0724 0.0229; neighbours 1 P at 1.95 Å
S ×2 at 0.5180 0.6725 0.7333; neighbours 1 P at 1.96 Å
S ×2 at 0.9840 0.1731 0.7654; neighbours 1 P at 1.96 Å
N ×2 at 0.4443 0.9097 0.2232; neighbours 4 H at 1.02–1.04 Å
N ×2 at 0.0556 0.4100 0.2763; neighbours 4 H at 1.02–1.04 Å
N ×2 at 0.2815 0.8200 0.5804; neighbours 4 H at 1.02 Å
N ×2 at 0.2180 0.3202 0.9199; neighbours 4 H at 1.02 Å
N ×2 at 0.7216 0.1973 0.0760; neighbours 4 H at 1.02 Å
N ×2 at 0.7767 0.6971 0.4261; neighbours 4 H at 1.02 Å
O ×2 at 0.7346 0.3761 0.7416; neighbours 2 P at 1.61 Å
O ×2 at 0.7655 0.8766 0.7588; neighbours 2 P at 1.61 Å
O ×2 at 0.5750 0.2807 0.8942; neighbours 1 P at 1.50 Å
O ×2 at 0.9248 0.7809 0.6066; neighbours 1 P at 1.50 Å
O ×2 at 0.4274 0.7371 0.3875; neighbours 1 P at 1.49 Å
O ×2 at 0.0715 0.2365 0.1124; neighbours 1 P at 1.49 Å
O ×2 at 0.5106 0.4696 0.8485; neighbours 2 P at 1.60 Å
O ×2 at 0.9899 0.9698 0.6516; neighbours 2 P at 1.60 Å
O ×2 at 0.5053 0.5476 0.3490; neighbours 2 P at 1.61 Å
O ×2 at 0.9951 0.0465 0.1507; neighbours 2 P at 1.61 Å
O ×2 at 0.2465 0.5062 0.7633; neighbours 1 P at 1.48 Å
O ×2 at 0.2541 0.0057 0.7370; neighbours 1 P at 1.48 Å
Volume 104.6 Å³ per formula unit, formation energy -888 kJ/mol

### H11PN2SO8
Space group P1 (No. 1), 46 atoms in the conventional cell
Cell: a = 6.627 Å, b = 8.044 Å, c = 9.185 Å, α = 91.65 °, β = 96.35 °, γ = 104.89 °
P ×1 at 0.1664 0.2525 0.6544; neighbours 3 O at 1.49–1.56 Å, 1 N at 1.65 Å
P ×1 at 0.7421 0.8235 0.3310; neighbours 3 O at 1.49–1.57 Å, 1 N at 1.65 Å
H ×1 at 0.7612 0.0474 0.1888; neighbours 1 N at 1.02 Å
H ×1 at 0.1027 0.0047 0.2115; neighbours 1 O at 1.00 Å
H ×1 at 0.3628 0.8070 0.8242; neighbours 1 O at 0.96 Å
H ×1 at 0.6104 0.9545 0.6544; neighbours 1 O at 0.97 Å
H ×1 at 0.8223 0.1663 0.6057; neighbours 1 O at 1.04 Å
H ×1 at 0.7049 0.1162 0.9574
H ×1 at 0.3152 0.2538 0.4481; neighbours 1 O at 0.99 Å
H ×1 at 0.1448 0.1943 0.9384; neighbours 1 O at 1.02 Å
H ×1 at 0.8195 0.4962 0.2065; neighbours 1 O at 0.97 Å
H ×1 at 0.1192 0.6819 0.4477; neighbours 1 O at 0.97 Å
H ×1 at 0.2708 0.5378 0.6326; neighbours 1 N at 1.02 Å
H ×1 at 0.1794 0.4929 0.7904; neighbours 1 N at 1.02 Å
H ×1 at 0.5429 0.4710 0.7907; neighbours 1 O at 1.00 Å
H ×1 at 0.9392 0.3839 0.1303; neighbours 1 O at 0.96 Å
H ×1 at 0.1246 0.5256 0.3496; neighbours 1 O at 0.98 Å
H ×1 at 0.8573 0.7834 0.5550; neighbours 1 O at 0.99 Å
H ×1 at 0.6471 0.7157 0.0470; neighbours 1 O at 1.02 Å
H ×1 at 0.4172 0.7337 0.3991; neighbours 1 O at 1.02 Å
H ×1 at 0.2511 0.6303 0.0774
H ×1 at 0.2284 0.9266 0.7676; neighbours 1 O at 0.97 Å
H ×1 at 0.5186 0.1117 0.6265; neighbours 1 O at 0.97 Å
H ×1 at 0.8911 0.1114 0.3530; neighbours 1 N at 1.02 Å
S ×1 at 0.3643 0.2657 0.1370; neighbours 2 O at 1.47–1.60 Å, 1 N at 1.74 Å
S ×1 at 0.8211 0.7445 0.8587; neighbours 2 O at 1.48–1.60 Å, 1 N at 1.74 Å
N ×1 at 0.8445 0.5342 0.8669; neighbours 1 O at 1.33 Å, 1 S at 1.74 Å
N ×1 at 0.8535 0.0141 0.2730; neighbours 2 H at 1.02 Å, 1 P at 1.65 Å
N ×1 at 0.3870 0.0560 0.1489; neighbours 1 O at 1.33 Å, 1 S at 1.74 Å
N ×1 at 0.2645 0.4556 0.7158; neighbours 2 H at 1.02 Å, 1 P at 1.65 Å
O ×1 at 0.9541 0.2264 0.5566; neighbours 1 H at 1.04 Å, 1 P at 1.55 Å
O ×1 at 0.6405 0.0781 0.6712; neighbours 2 H at 0.97 Å
O ×1 at 0.1368 0.2279 0.0447; neighbours 1 H at 1.02 Å, 1 S at 1.60 Å
O ×1 at 0.3244 0.3195 0.2831; neighbours 1 S at 1.47 Å
O ×1 at 0.1590 0.1381 0.7791; neighbours 1 P at 1.49 Å
O ×1 at 0.3238 0.2172 0.5503; neighbours 1 H at 0.99 Å, 1 P at 1.56 Å
O ×1 at 0.8943 0.4080 0.2231; neighbours 2 H at 0.96 Å
O ×1 at 0.6637 0.4196 0.8182; neighbours 1 H at 1.00 Å, 1 N at 1.33 Å
O ×1 at 0.5464 0.8349 0.4028; neighbours 1 H at 1.02 Å, 1 P at 1.54 Å
O ×1 at 0.2099 0.6093 0.4263; neighbours 2 H at 0.97 Å
O ×1 at 0.6137 0.7248 0.9371; neighbours 1 H at 1.02 Å, 1 S at 1.60 Å
O ×1 at 0.7378 0.7571 0.7045; neighbours 1 S at 1.48 Å
O ×1 at 0.7042 0.6894 0.2091; neighbours 1 P at 1.49 Å
O ×1 at 0.9094 0.7994 0.4581; neighbours 1 H at 0.99 Å, 1 P at 1.57 Å
O ×1 at 0.2462 0.8115 0.7530; neighbours 2 H at 0.96 Å
O ×1 at 0.2195 0.9503 0.1952; neighbours 1 H at 1.00 Å, 1 N at 1.33 Å
Volume 234.7 Å³ per formula unit, formation energy -1788 kJ/mol

### SnH8P4N2O13
Space group P-1 (No. 2), 56 atoms in the conventional cell
Cell: a = 5.072 Å, b = 8.009 Å, c = 15.011 Å, α = 84.26 °, β = 84.13 °, γ = 80.02 °
Sn ×2 at 0.0362 0.9400 0.2423; neighbours 6 O at 2.01–2.03 Å
P ×2 at 0.1850 0.4138 0.6900; neighbours 4 O at 1.46–1.59 Å
P ×2 at 0.8248 0.6753 0.7883; neighbours 4 O at 1.46–1.60 Å
P ×2 at 0.6051 0.7767 0.1439; neighbours 4 O at 1.48–1.61 Å
P ×2 at 0.5357 0.9046 0.6536; neighbours 4 O at 1.47–1.63 Å
H ×2 at 0.2107 0.7207 0.4286; neighbours 1 N at 1.02 Å
H ×2 at 0.7343 0.4615 0.0467; neighbours 1 N at 1.03 Å
H ×2 at 0.9375 0.3209 0.9855; neighbours 1 N at 1.03 Å
H ×2 at 0.2472 0.6117 0.5286; neighbours 1 N at 1.03 Å
H ×2 at 0.1992 0.7419 0.9140; neighbours 1 N at 1.02 Å
H ×2 at 0.3336 0.8011 0.5102; neighbours 1 N at 1.03 Å
H ×2 at 0.9983 0.2177 0.4813; neighbours 1 N at 1.03 Å
H ×2 at 0.3967 0.6846 0.9993; neighbours 1 N at 1.03 Å
N ×2 at 0.2327 0.6621 0.9704; neighbours 4 H at 1.02 Å
N ×2 at 0.8056 0.2692 0.5040; neighbours 4 H at 1.02 Å
O ×2 at 0.7607 0.5495 0.8607; neighbours 1 P at 1.46 Å
O ×2 at 0.9706 0.4017 0.2911; neighbours 2 P at 1.59 Å
O ×2 at 0.3631 0.3635 0.7717; neighbours 2 P at 1.58–1.61 Å
O ×2 at 0.3539 0.1648 0.4323; neighbours 1 P at 1.47 Å
O ×2 at 0.6696 0.0489 0.6792; neighbours 1 P at 1.54 Å, 1 Sn at 2.01 Å
O ×2 at 0.9755 0.2974 0.6974; neighbours 1 P at 1.52 Å, 1 Sn at 2.03 Å
O ×2 at 0.6954 0.1573 0.8548; neighbours 1 P at 1.52 Å, 1 Sn at 2.01 Å
O ×2 at 0.3471 0.4290 0.6041; neighbours 1 P at 1.46 Å
O ×2 at 0.4281 0.2423 0.2635; neighbours 2 P at 1.58–1.63 Å
O ×2 at 0.2921 0.3069 0.9395; neighbours 1 P at 1.48 Å
O ×2 at 0.7500 0.9206 0.1625; neighbours 1 P at 1.53 Å, 1 Sn at 2.01 Å
O ×2 at 0.0498 0.1791 0.1845; neighbours 1 P at 1.53 Å, 1 Sn at 2.03 Å
O ×2 at 0.2314 0.9617 0.6592; neighbours 1 P at 1.53 Å, 1 Sn at 2.02 Å
Volume 297.6 Å³ per formula unit, formation energy -4645 kJ/mol

### H16P2N2TeO13
Space group P-1 (No. 2), 68 atoms in the conventional cell
Cell: a = 7.411 Å, b = 8.449 Å, c = 11.767 Å, α = 103.40 °, β = 90.97 °, γ = 114.04 °
Te ×2 at 0.8309 0.2204 0.8339; neighbours 6 O at 1.90–1.92 Å
P ×2 at 0.9545 0.7013 0.5888; neighbours 4 O at 1.48–1.61 Å
P ×2 at 0.2816 0.5884 0.6112; neighbours 4 O at 1.48–1.61 Å
H ×2 at 0.9629 0.0041 0.7421; neighbours 1 O at 0.99 Å
H ×2 at 0.0672 0.6615 0.9541; neighbours 1 O at 0.98 Å
H ×2 at 0.5733 0.9165 0.7478; neighbours 1 O at 0.99 Å
H ×2 at 0.1301 0.4619 0.7975; neighbours 1 O at 0.98 Å
H ×2 at 0.8279 0.2103 0.6204; neighbours 1 O at 0.98 Å
H ×2 at 0.6682 0.4273 0.8661; neighbours 1 O at 0.99 Å
H ×2 at 0.5274 0.5670 0.7877; neighbours 1 O at 0.98 Å
H ×2 at 0.7533 0.6658 0.7845; neighbours 1 O at 0.98 Å
H ×2 at 0.3127 0.2615 0.6244; neighbours 1 N at 1.03 Å
H ×2 at 0.5902 0.8055 0.4966; neighbours 1 N at 1.03 Å
H ×2 at 0.4758 0.1699 0.6296; neighbours 1 N at 1.03 Å
H ×2 at 0.2411 0.0399 0.5610; neighbours 1 N at 1.03 Å
H ×2 at 0.2294 0.9980 0.9720; neighbours 1 N at 1.03 Å
H ×2 at 0.7032 0.7838 0.9611; neighbours 1 N at 1.03 Å
H ×2 at 0.4176 0.1625 0.9300; neighbours 1 N at 1.03 Å
H ×2 at 0.1830 0.1309 0.8998; neighbours 1 N at 1.03 Å
N ×2 at 0.6426 0.8338 0.4195; neighbours 4 H at 1.03 Å
N ×2 at 0.7193 0.8754 0.0403; neighbours 4 H at 1.03 Å
O ×2 at 0.0246 0.1362 0.7771; neighbours 1 H at 0.99 Å, 1 Te at 1.91 Å
O ×2 at 0.9110 0.2238 0.9905; neighbours 1 H at 0.98 Å, 1 Te at 1.92 Å
O ×2 at 0.6347 0.9872 0.8287; neighbours 1 H at 0.99 Å, 1 Te at 1.90 Å
O ×2 at 0.9691 0.5411 0.1474; neighbours 1 H at 0.98 Å, 1 Te at 1.91 Å
O ×2 at 0.7304 0.1989 0.6772; neighbours 1 H at 0.98 Å, 1 Te at 1.92 Å
O ×2 at 0.6515 0.3189 0.8922; neighbours 1 H at 0.99 Å, 1 Te at 1.90 Å
O ×2 at 0.9286 0.4050 0.3742; neighbours 2 P at 1.59 Å
O ×2 at 0.7526 0.5351 0.5206; neighbours 2 P at 1.61 Å
O ×2 at 0.9005 0.7903 0.6981; neighbours 1 P at 1.48 Å
O ×2 at 0.0591 0.8093 0.5078; neighbours 1 P at 1.48 Å
O ×2 at 0.5586 0.2330 0.3847; neighbours 1 P at 1.48 Å
O ×2 at 0.6972 0.5118 0.3041; neighbours 1 P at 1.49 Å
O ×2 at 0.6563 0.6028 0.8325; neighbours 2 H at 0.98 Å
Volume 324.7 Å³ per formula unit, formation energy -4063 kJ/mol

### Ti2H7P3NO13
Space group P2_12_12_1 (No. 19), 104 atoms in the conventional cell
Cell: a = 9.821 Å, b = 9.885 Å, c = 9.907 Å
Ti ×4 at 0.0889 0.9109 0.4108; neighbours 6 O at 1.92–1.96 Å
Ti ×4 at 0.3565 0.6445 0.1496; neighbours 6 O at 1.95–2.08 Å
P ×4 at 0.2719 0.6260 0.4658; neighbours 4 O at 1.50–1.54 Å
P ×4 at 0.0383 0.7283 0.1266; neighbours 4 O at 1.51–1.54 Å
P ×4 at 0.3743 0.9647 0.2261; neighbours 4 O at 1.52–1.54 Å
H ×4 at 0.4464 0.8438 0.5184; neighbours 1 N at 1.02 Å
H ×4 at 0.9588 0.5796 0.3318; neighbours 1 N at 1.03 Å
H ×4 at 0.1687 0.0407 0.0645; neighbours 1 N at 1.03 Å
H ×4 at 0.4903 0.0082 0.5286; neighbours 1 N at 1.02 Å
H ×4 at 0.2793 0.4125 0.3104; neighbours 1 O at 1.02 Å
H ×4 at 0.1978 0.7170 0.9090; neighbours 1 O at 1.00 Å
H ×4 at 0.5929 0.8098 0.2150; neighbours 1 O at 1.01 Å
N ×4 at 0.4322 0.9328 0.5689; neighbours 4 H at 1.02 Å
O ×4 at 0.1992 0.7634 0.4735; neighbours 1 P at 1.54 Å, 1 Ti at 1.92 Å
O ×4 at 0.0262 0.8022 0.2623; neighbours 1 P at 1.54 Å, 1 Ti at 1.92 Å
O ×4 at 0.2387 0.9749 0.3018; neighbours 1 P at 1.53 Å, 1 Ti at 1.93 Å
O ×4 at 0.2622 0.5707 0.3207; neighbours 1 P at 1.54 Å, 1 Ti at 2.06 Å
O ×4 at 0.1875 0.7344 0.0781; neighbours 1 P at 1.54 Å, 1 Ti at 2.01 Å
O ×4 at 0.4314 0.8210 0.2376; neighbours 1 P at 1.53 Å, 1 Ti at 2.08 Å
O ×4 at 0.4236 0.6479 0.5001; neighbours 1 P at 1.54 Å, 1 Ti at 1.94 Å
O ×4 at 0.9984 0.5794 0.1480; neighbours 1 P at 1.54 Å, 1 Ti at 1.96 Å
O ×4 at 0.3496 0.9997 0.0768; neighbours 1 P at 1.54 Å, 1 Ti at 1.96 Å
O ×4 at 0.2048 0.5299 0.5626; neighbours 1 P at 1.50 Å, 1 Ti at 2.02 Å
O ×4 at 0.9483 0.7989 0.0257; neighbours 1 P at 1.51 Å, 1 Ti at 2.04 Å
O ×4 at 0.4732 0.0634 0.2901; neighbours 1 P at 1.52 Å, 1 Ti at 1.95 Å
O ×4 at 0.3081 0.3136 0.3130; neighbours 3 H at 1.00–1.02 Å
Volume 240.4 Å³ per formula unit, formation energy -5189 kJ/mol